## Crystal structures (computed, machine-learned potential, ±0.05 eV per atom)

### CeZr4O10
Space group I4/mmm (No. 139), 30 atoms in the conventional cell
Cell: a = 3.623 Å, c = 25.719 Å
Ce ×2 at 0.0000 0.0000 0.0000; neighbours 8 O at 2.29 Å
Zr ×4 at 0.5000 0.5000 0.8970; neighbours 8 O at 2.20 Å
Zr ×4 at 0.0000 0.0000 0.7990; neighbours 8 O at 2.21 Å
O ×8 at 0.5000 0.0000 0.6520; neighbours 4 Zr at 2.21 Å
O ×8 at 0.0000 0.5000 0.5542; neighbours 2 Zr at 2.20 Å, 2 Ce at 2.29 Å
O ×4 at 0.0000 0.5000 0.7500; neighbours 4 Zr at 2.21 Å
Volume 168.8 Å³ per formula unit, formation energy -56.16 eV per formula unit

### BaCdGeS4
Space group Fdd2 (No. 43), 224 atoms in the conventional cell
Cell: a = 21.156 Å, b = 21.622 Å, c = 12.738 Å
S ×16 at 0.3680 0.9567 0.8562; neighbours 1 Ge at 2.22 Å, 1 Cd at 2.58 Å, 2 Ba at 3.21–3.24 Å
S ×16 at 0.3856 0.2070 0.1062; neighbours 1 Ge at 2.22 Å, 1 Cd at 2.58 Å, 2 Ba at 3.25–3.28 Å
S ×16 at 0.9502 0.8753 0.6580; neighbours 1 Ge at 2.23 Å, 1 Cd at 2.46 Å, 2 Ba at 3.17 Å
S ×16 at 0.2247 0.8751 0.8780; neighbours 1 Ge at 2.23 Å, 1 Cd at 2.45 Å, 2 Ba at 3.17 Å
S ×16 at 0.0420 0.8732 0.8755; neighbours 1 Ge at 2.20 Å, 1 Cd at 2.59 Å, 2 Ba at 3.23–3.25 Å
S ×16 at 0.7848 0.8735 0.6340; neighbours 1 Ge at 2.19 Å, 1 Cd at 2.59 Å, 2 Ba at 3.22–3.25 Å
S ×16 at 0.1147 0.9558 0.6084; neighbours 1 Ge at 2.22 Å, 1 Cd at 2.58 Å, 2 Ba at 3.24–3.25 Å
S ×16 at 0.3679 0.7933 0.8541; neighbours 1 Ge at 2.22 Å, 1 Cd at 2.59 Å, 2 Ba at 3.25 Å
Ge ×16 at 0.5668 0.8747 0.5429; neighbours 4 S at 2.20–2.23 Å
Ge ×16 at 0.3892 0.1251 0.0011; neighbours 4 S at 2.19–2.23 Å
Cd ×16 at 0.3881 0.8761 0.4998; neighbours 4 S at 2.45–2.59 Å
Cd ×16 at 0.9240 0.8748 0.4702; neighbours 4 S at 2.46–2.59 Å
Ba ×16 at 0.2536 0.9983 0.0056; neighbours 8 S at 3.17–3.28 Å
Ba ×8 at 0.0000 0.0000 0.7610; neighbours 8 S at 3.18–3.25 Å
Ba ×8 at 0.5000 0.0000 0.7499; neighbours 8 S at 3.17–3.25 Å
Volume 182.1 Å³ per formula unit, formation energy -8.62 eV per formula unit

### W10O29
Space group P1 (No. 1), 78 atoms in the conventional cell
Cell: a = 3.821 Å, b = 12.006 Å, c = 23.513 Å, α = 94.52 °, β = 90.01 °, γ = 90.07 °
W: neighbours 6 O at 1.74–2.23 Å
O: neighbours 2 to 3 W at 1.74–2.23 Å
Volume 537.6 Å³ per formula unit, formation energy -85.41 eV per formula unit

### Rb3NaMgRu2O8
Space group C2/m (No. 12), 30 atoms in the conventional cell
Cell: a = 14.406 Å, b = 5.926 Å, c = 6.065 Å, β = 93.04 °
Rb ×4 at 0.7439 0.5000 0.3283; neighbours 9 O at 2.82–3.35 Å
Rb ×2 at 0.0000 0.0000 0.0000; neighbours 8 O at 2.91–3.31 Å
Na ×2 at 0.5000 0.5000 0.5000; neighbours 4 O at 2.29 Å
Mg ×2 at 0.5000 0.0000 0.5000; neighbours 6 O at 2.00–2.52 Å
Ru ×4 at 0.8700 0.5000 0.8509; neighbours 4 O at 1.75–1.91 Å
O ×4 at 0.7514 0.0000 0.1856; neighbours 1 Ru at 1.75 Å, 4 Rb at 2.95–3.12 Å
O ×8 at 0.5824 0.2153 0.3480; neighbours 1 Ru at 1.91 Å, 1 Mg at 2.00 Å, 1 Na at 2.29 Å, 3 Rb at 2.88–3.35 Å
O ×4 at 0.9154 0.5000 0.1255; neighbours 1 Ru at 1.76 Å, 1 Mg at 2.52 Å, 3 Rb at 2.82–3.31 Å
Volume 258.5 Å³ per formula unit, formation energy -21.99 eV per formula unit

### LiV3O4
Space group Cmmm (No. 65), 16 atoms in the conventional cell
Cell: a = 5.972 Å, b = 8.320 Å, c = 2.947 Å
Li ×2 at 0.0000 0.0000 0.5000; neighbours 6 O at 2.08–2.13 Å
V ×2 at 0.5000 0.0000 0.5000; neighbours 6 O at 2.07 Å
V ×4 at 0.7500 0.2500 0.0000; neighbours 6 O at 2.08–2.10 Å
O ×4 at 0.7575 0.5000 0.0000; neighbours 4 V at 2.07 Å, 2 Li at 2.13 Å
O ×4 at 0.0000 0.2502 0.5000; neighbours 5 V at 2.08–2.10 Å, 1 Li at 2.08 Å
Volume 73.2 Å³ per formula unit, formation energy -18.58 eV per formula unit

### Gd2O3
Space group C2/m (No. 12), 30 atoms in the conventional cell
Cell: a = 13.998 Å, b = 3.556 Å, c = 8.716 Å, β = 99.91 °
Gd ×4 at 0.9666 0.0000 0.6874; neighbours 7 O at 2.21–3.12 Å
Gd ×4 at 0.8101 0.5000 0.3623; neighbours 7 O at 2.26–2.72 Å
Gd ×4 at 0.8648 0.5000 0.0117; neighbours 7 O at 2.27–2.60 Å
O ×4 at 0.8713 0.0000 0.2154; neighbours 5 Gd at 2.28–2.50 Å
O ×4 at 0.8251 0.0000 0.5281; neighbours 4 Gd at 2.21–2.28 Å
O ×4 at 0.9726 0.5000 0.8435; neighbours 4 Gd at 2.23–2.41 Å
O ×4 at 0.7046 0.5000 0.1254; neighbours 5 Gd at 2.27–3.12 Å
O ×2 at 0.5000 0.0000 0.5000; neighbours 6 Gd at 2.51–2.72 Å
Volume 71.2 Å³ per formula unit, formation energy -18.99 eV per formula unit

### Ti2NbAl
Space group I4/mmm (No. 139), 8 atoms in the conventional cell
Cell: a = 3.970 Å, c = 8.579 Å
Ti ×4 at 0.0000 0.5000 0.7500; neighbours 8 Ti at 2.81–3.97 Å, 4 Al at 2.92 Å, 4 Nb at 2.92 Å
Nb ×2 at 0.0000 0.0000 0.5000; neighbours 4 Al at 2.81 Å, 8 Ti at 2.92 Å, 4 Nb at 3.97 Å
Al ×2 at 0.5000 0.5000 0.5000; neighbours 4 Nb at 2.81 Å, 8 Ti at 2.92 Å
Volume 67.6 Å³ per formula unit, formation energy -0.81 eV per formula unit

### Rb3MnF7
Space group P4/mbm (No. 127), 22 atoms in the conventional cell
Cell: a = 7.924 Å, c = 5.832 Å
Rb ×4 at 0.6895 0.1895 0.5000; neighbours 10 F at 2.75–2.95 Å
Rb ×2 at 0.0000 0.0000 0.0000; neighbours 14 F at 2.92–3.45 Å
Mn ×2 at 0.5000 0.0000 0.0000; neighbours 6 F at 1.80 Å
F ×8 at 0.8879 0.3879 0.7787; neighbours 1 Mn at 1.80 Å, 5 Rb at 2.75–3.45 Å
F ×2 at 0.5000 0.5000 0.5000; neighbours 6 Rb at 2.88–2.92 Å
F ×4 at 0.3394 0.8394 0.0000; neighbours 1 Mn at 1.80 Å, 4 Rb at 2.93–2.98 Å
Volume 183.1 Å³ per formula unit, formation energy -31.53 eV per formula unit

* * *

## Crystal structure (±3 kJ/mol per atom)

NaMgNiIO6
Space group P312 (No. 149), 10 atoms in the conventional cell
Cell: a = 5.183 Å, c = 5.250 Å
Na ×1 at 0.0000 0.0000 0.0000; neighbours 6 O at 2.46 Å
Mg ×1 at 0.6667 0.3333 0.0000; neighbours 6 O at 2.10 Å, 2 I at 2.62 Å
Ni ×1 at 0.3333 0.6667 0.5000; neighbours 6 O at 2.10 Å
I ×1 at 0.6667 0.3333 0.5000; neighbours 6 O at 1.88 Å, 2 Mg at 2.62 Å
O ×6 at 0.9668 0.3606 0.7173; neighbours 1 I at 1.88 Å, 1 Ni at 2.10 Å, 1 Mg at 2.10 Å, 1 Na at 2.46 Å
Volume 122.1 Å³ per formula unit, formation energy -1269 kJ/mol